# Polymorphs of LiZrN2 (computed, ±7 meV/atom)

1) P3m1, 49.7 Å³ per formula unit, relative energy 0 meV/atom
   Li: 4 N at 1.96–2.22 Å
   Zr: 6 N at 2.15–2.24 Å
   N: 1 Li at 1.96 Å, 3 Zr at 2.15 Å
   N: 3 Li at 2.22 Å, 3 Zr at 2.24 Å
2) Cm, 49.7 Å³ per formula unit, relative energy 0 meV/atom
   Li: 4 N at 1.96–2.22 Å
   Zr: 6 N at 2.15–2.25 Å
   N: 1 Li at 1.96 Å, 3 Zr at 2.15 Å
   N: 3 Li at 2.22 Å, 3 Zr at 2.24 Å

---

# Polymorphs of LiZrPd2

1) I4/mmm, 64.0 Å³ per formula unit, relative energy 0 meV/atom
   Li: 8 Pd at 2.75 Å, 6 Zr at 3.14–3.19 Å
   Zr: 8 Pd at 2.75 Å, 6 Li at 3.14–3.19 Å
   Pd: 4 Zr at 2.75 Å, 4 Li at 2.75 Å, 6 Pd at 3.14–3.19 Å
2) Fm-3m, 63.9 Å³ per formula unit, relative energy 0 meV/atom
   Li: 8 Pd at 2.75 Å, 6 Zr at 3.17 Å
   Zr: 8 Pd at 2.75 Å, 6 Li at 3.17 Å
   Pd: 4 Zr at 2.75 Å, 4 Li at 2.75 Å, 6 Pd at 3.17 Å